# Crystal structure (calculated, ±1.5 kcal/mol per atom)

### UMnFeSi2
Space group I-4m2 (No. 119), 10 atoms in the conventional cell
Cell: a = 3.901 Å, c = 9.985 Å
U ×2 at 0.5000 0.0000 0.2500; neighbours 10 Si at 3.01–3.80 Å, 4 Fe at 3.17 Å, 4 Mn at 3.17 Å, 4 U at 3.90 Å
Mn ×2 at 0.5000 0.5000 0.5000; neighbours 4 Si at 2.35 Å, 4 Fe at 2.76 Å, 4 U at 3.17 Å
Fe ×2 at 0.0000 0.0000 0.5000; neighbours 4 Si at 2.35 Å, 4 Mn at 2.76 Å, 4 U at 3.17 Å
Si ×4 at 0.0000 0.5000 0.3695; neighbours 2 Mn at 2.35 Å, 2 Fe at 2.35 Å, 1 Si at 2.39 Å, 5 U at 3.01–3.80 Å
Volume 76.0 Å³ per formula unit, formation energy −59 kcal/mol

# Crystal structures (±0.05 eV per atom)

MgNi2P
Space group Pnma (No. 62), 16 atoms in the conventional cell
Cell: a = 6.425 Å, b = 6.339 Å, c = 4.986 Å
Mg ×4 at 0.5191 0.7500 0.6267; neighbours 3 P at 2.60–2.68 Å, 10 Ni at 2.67–3.08 Å, 4 Mg at 3.42–3.44 Å
Ni ×8 at 0.6757 0.9472 0.0983; neighbours 3 P at 2.24–2.31 Å, 4 Ni at 2.50–2.75 Å, 5 Mg at 2.67–3.08 Å
P ×4 at 0.1258 0.2500 0.6232; neighbours 6 Ni at 2.24–2.31 Å, 3 Mg at 2.60–2.68 Å
Volume 50.8 Å³ per formula unit, formation energy -2.34 eV per formula unit

Na2Mg2SiGe2S5O24
Space group P1 (No. 1), 108 atoms in the conventional cell
Cell: a = 8.178 Å, b = 8.192 Å, c = 21.976 Å, α = 89.79 °, β = 89.63 °, γ = 60.12 °
Na: neighbours 7 O at 2.22–3.01 Å
Mg: neighbours 6 O at 1.89–2.20 Å
Si: neighbours 4 O at 1.55–1.67 Å
Ge: neighbours 6 O at 1.72–2.09 Å
S: neighbours 4 O at 1.42–1.54 Å
O: neighbours 0 to 1 Si at 1.55–1.67 Å, 0 to 1 Mg at 1.89–2.20 Å, 0 to 2 Na at 2.22–3.01 Å, 0 to 1 S at 1.42–1.54 Å, 0 to 1 Ge at 1.72–2.09 Å
Volume 425.5 Å³ per formula unit, formation energy -72.00 eV per formula unit

Na3MnO3
Space group P2_1/c (No. 14), 56 atoms in the conventional cell
Cell: a = 5.917 Å, b = 11.459 Å, c = 11.586 Å, β = 90.92 °
Na ×4 at 0.3725 0.0388 0.1279; neighbours 5 O at 2.22–2.57 Å
Na ×4 at 0.5079 0.3226 0.2499; neighbours 4 O at 2.25–2.52 Å
Na ×4 at 0.2713 0.7974 0.0258; neighbours 5 O at 2.31–2.90 Å
Na ×4 at 0.2192 0.2205 0.4966; neighbours 4 O at 2.26–2.58 Å
Na ×4 at 0.0762 0.6862 0.2488; neighbours 4 O at 2.28–2.38 Å
Na ×4 at 0.1153 0.9609 0.3744; neighbours 4 O at 2.25–2.38 Å
Mn ×4 at 0.3766 0.5611 0.0850; neighbours 4 O at 1.82–1.99 Å
Mn ×4 at 0.1104 0.4509 0.4022; neighbours 4 O at 1.82–2.19 Å
O ×4 at 0.5101 0.4058 0.0721; neighbours 2 Mn at 1.95–1.99 Å, 4 Na at 2.27–2.90 Å
O ×4 at 0.5443 0.1250 0.2767; neighbours 1 Mn at 1.82 Å, 3 Na at 2.22–2.38 Å
O ×4 at 0.3888 0.3832 0.4230; neighbours 1 Mn at 1.83 Å, 5 Na at 2.25–2.54 Å
O ×4 at 0.0898 0.6204 0.0629; neighbours 1 Mn at 1.84 Å, 5 Na at 2.26–2.38 Å
O ×4 at 0.0937 0.8830 0.1966; neighbours 1 Mn at 1.82 Å, 5 Na at 2.25–2.57 Å
O ×4 at 0.9951 0.6011 0.4251; neighbours 2 Mn at 1.87–2.19 Å, 4 Na at 2.31–2.58 Å
Volume 98.2 Å³ per formula unit, formation energy -12.00 eV per formula unit